Relaxed crystal structure (calculated, from a machine-learned potential, ±0.7 kcal/mol per atom)

### As6Te7
Space group P1 (No. 1), 13 atoms in the conventional cell
Cell: a = 6.181 Å, b = 6.434 Å, c = 29.037 Å, α = 89.78 °, β = 89.39 °, γ = 74.39 °
Te ×1 at 0.0139 0.0124 0.9856; neighbours 1 As at 2.70 Å, 2 Te at 2.94–3.24 Å
Te ×1 at 0.6249 0.2928 0.8632; neighbours 1 Te at 2.67 Å
Te ×1 at 0.9286 0.2432 0.0936; neighbours 1 As at 2.66 Å, 1 Te at 2.74 Å
Te ×1 at 0.0757 0.5579 0.9322; neighbours 1 As at 2.64 Å, 2 Te at 2.88–3.24 Å
Te ×1 at 0.0505 0.1595 0.8907; neighbours 3 Te at 2.67–2.94 Å
Te ×1 at 0.5294 0.1670 0.1189; neighbours 1 As at 2.60 Å, 1 Te at 2.74 Å
Te ×1 at 0.3680 0.7205 0.0722; neighbours 2 As at 2.57–2.63 Å
As ×1 at 0.9996 0.0029 0.5943
As ×1 at 0.9989 0.9988 0.4060
As ×1 at 0.7933 0.6329 0.0559; neighbours 1 As at 2.49 Å, 2 Te at 2.57–2.66 Å
As ×1 at 0.3409 0.3413 0.0432; neighbours 1 As at 2.59 Å, 2 Te at 2.60–2.63 Å
As ×1 at 0.5935 0.2587 0.9700; neighbours 2 As at 2.48–2.59 Å, 1 Te at 2.70 Å
As ×1 at 0.6827 0.6121 0.9741; neighbours 2 As at 2.48 Å, 1 Te at 2.64 Å
Volume 1112.3 Å³ per formula unit, formation energy 200 kcal/mol